Crystal structures (computed, from a machine-learned potential, ±0.7 kcal/mol per atom)

### Pb3ZrF10
Space group Cmcm (No. 63), 56 atoms in the conventional cell
Cell: a = 10.460 Å, b = 12.645 Å, c = 5.985 Å
Zr ×4 at 0.5000 0.6821 0.2500
Pb ×8 at 0.2143 0.1059 0.7500
Pb ×4 at 0.5000 0.1109 0.2500
F ×8 at 0.8331 0.9110 0.7500
F ×8 at 0.5000 0.6016 0.5464
F ×8 at 0.6361 0.0000 0.0000
F ×16 at 0.6210 0.2258 0.9605
Volume 197.9 Å³ per formula unit, formation energy -949 kcal/mol

### PdF3
Space group P-1 (No. 2), 8 atoms in the conventional cell
Cell: a = 3.182 Å, b = 6.377 Å, c = 7.574 Å, α = 65.66 °, β = 78.07 °, γ = 89.98 °
Pd ×1 at 0.0000 0.5000 0.0000
Pd ×1 at 0.0000 0.0000 0.0000
F ×2 at 0.4788 0.0509 0.4004
F ×2 at 0.4987 0.2502 0.9997
F ×2 at 0.8805 0.4490 0.5999
Volume 68.2 Å³ per formula unit, formation energy -21 kcal/mol

### PdF2
Space group Pa-3 (No. 205), 12 atoms in the conventional cell
Cell: a = 5.303 Å
Pd ×4 at 0.0000 0.5000 0.5000
F ×8 at 0.3437 0.1563 0.8437
Volume 37.3 Å³ per formula unit, formation energy -86 kcal/mol
Same arrangement of atoms: CrO2, TiS2, MgH2, SnO2

### PdPt3F6
Space group P-1 (No. 2), 10 atoms in the conventional cell
Cell: a = 5.285 Å, b = 5.365 Å, c = 6.369 Å, α = 94.58 °, β = 110.67 °, γ = 108.66 °
Pd ×1 at 0.5000 0.0000 0.0000
Pt ×2 at 0.8337 0.5335 0.5882
Pt ×1 at 0.0000 0.0000 0.5000
F ×2 at 0.5855 0.9341 0.3148
F ×2 at 0.4863 0.4048 0.2961
F ×2 at 0.1530 0.6594 0.8975
Volume 156.2 Å³ per formula unit, formation energy -187 kcal/mol

### RbPd2F5
Space group Imma (No. 74), 32 atoms in the conventional cell
Cell: a = 6.317 Å, b = 7.647 Å, c = 10.540 Å
Rb ×4 at 0.0000 0.7500 0.3965
Pd ×4 at 0.5000 0.0000 0.5000
Pd ×4 at 0.7500 0.7500 0.7500
F ×16 at 0.7347 0.5701 0.8810
F ×4 at 0.5000 0.2500 0.5943
Volume 127.3 Å³ per formula unit, formation energy -325 kcal/mol

### Rb3PdF6
Space group I4/mmm (No. 139), 20 atoms in the conventional cell
Cell: a = 6.355 Å, c = 9.454 Å
Rb ×4 at 0.0000 0.5000 0.7500
Rb ×2 at 0.0000 0.0000 0.5000
Pd ×2 at 0.5000 0.5000 0.5000
F ×4 at 0.0000 0.0000 0.7728
F ×8 at 0.2152 0.7848 0.0000
Volume 190.9 Å³ per formula unit, formation energy -541 kcal/mol
Same arrangement of atoms: K3NiF6, K3RuF6, K3MnF6, K3PdF6